Crystal structures (computed, from a machine-learned potential, ±0.03 eV per atom)

### Ba3Mn2O8
Space group R-3m (No. 166), 39 atoms in the conventional cell
Cell: a = 5.681 Å, c = 21.384 Å
Ba ×3 at 0.6667 0.3333 0.3333; neighbours 12 O at 2.74–3.28 Å
Ba ×6 at 0.6667 0.3333 0.1268; neighbours 10 O at 2.61–2.89 Å
Mn ×6 at 0.3333 0.6667 0.2595; neighbours 4 O at 1.68–1.70 Å
O ×6 at 0.6667 0.3333 0.0047; neighbours 1 Mn at 1.68 Å, 4 Ba at 2.61–3.28 Å
O ×18 at 0.1710 0.8290 0.1014; neighbours 1 Mn at 1.70 Å, 4 Ba at 2.74–2.89 Å
Volume 199.2 Å³ per formula unit, formation energy -32.43 eV per formula unit

### BaMnP2O7
Space group P2_1/c (No. 14), 44 atoms in the conventional cell
Cell: a = 5.549 Å, b = 8.542 Å, c = 13.946 Å, β = 113.03 °
Ba ×4 at 0.0600 0.6429 0.2800; neighbours 9 O at 2.65–3.22 Å
Mn ×4 at 0.5729 0.1575 0.8917; neighbours 5 O at 2.07–2.20 Å
P ×4 at 0.7948 0.6933 0.4819; neighbours 4 O at 1.52–1.61 Å
P ×4 at 0.4125 0.4509 0.1621; neighbours 4 O at 1.51–1.60 Å
O ×4 at 0.2831 0.3730 0.0488; neighbours 2 P at 1.60 Å
O ×4 at 0.7030 0.4200 0.2044; neighbours 1 P at 1.51 Å, 2 Ba at 2.65–2.67 Å
O ×4 at 0.5846 0.5933 0.4016; neighbours 1 P at 1.52 Å, 1 Mn at 2.15 Å, 1 Ba at 2.77 Å
O ×4 at 0.2098 0.3212 0.4101; neighbours 1 P at 1.52 Å, 1 Mn at 2.14 Å, 2 Ba at 2.91–3.22 Å
O ×4 at 0.2884 0.1253 0.7309; neighbours 1 P at 1.53 Å, 1 Mn at 2.20 Å, 2 Ba at 2.73–2.83 Å
O ×4 at 0.6598 0.3779 0.8524; neighbours 1 P at 1.51 Å, 1 Mn at 2.07 Å, 1 Ba at 2.85 Å
O ×4 at 0.9379 0.3332 0.5210; neighbours 1 P at 1.52 Å, 1 Mn at 2.12 Å, 1 Ba at 2.78 Å
Volume 152.1 Å³ per formula unit, formation energy -31.29 eV per formula unit

---

Crystal structure (±3 kJ/mol per atom)

Ba2Mn2TiSi2PO13
Space group P-1 (No. 2), 42 atoms in the conventional cell
Cell: a = 5.396 Å, b = 7.000 Å, c = 14.552 Å, α = 84.38 °, β = 88.03 °, γ = 89.76 °
Ba ×2 at 0.7357 0.3459 0.1633; neighbours 12 O at 2.57–3.40 Å
Ba ×2 at 0.2397 0.8260 0.1011; neighbours 11 O at 2.59–3.14 Å
Ti ×2 at 0.2745 0.2007 0.7043; neighbours 5 O at 1.74–1.94 Å
Mn ×1 at 0.5000 0.5000 0.5000; neighbours 6 O at 1.96–2.51 Å
Mn ×2 at 0.0204 0.7524 0.5026; neighbours 6 O at 2.04–2.34 Å
Mn ×1 at 0.5000 0.0000 0.5000; neighbours 6 O at 1.98–2.34 Å
Si ×2 at 0.2211 0.5123 0.3149; neighbours 4 O at 1.60–1.65 Å
Si ×2 at 0.2197 0.0686 0.3104; neighbours 4 O at 1.60–1.66 Å
P ×2 at 0.2492 0.2798 0.0214; neighbours 4 O at 1.53–1.55 Å
O ×2 at 0.4772 0.6085 0.2760; neighbours 1 Si at 1.60 Å, 1 Ti at 1.94 Å, 2 Ba at 2.90–3.14 Å
O ×2 at 0.0157 0.1647 0.0551; neighbours 1 P at 1.54 Å, 3 Ba at 2.57–2.69 Å
O ×2 at 0.2600 0.2989 0.9143; neighbours 1 P at 1.55 Å, 3 Ba at 2.63–2.86 Å
O ×2 at 0.5260 0.0103 0.7323; neighbours 1 Si at 1.60 Å, 1 Ti at 1.92 Å, 2 Ba at 3.09–3.11 Å
O ×2 at 0.4759 0.1636 0.0559; neighbours 1 P at 1.54 Å, 3 Ba at 2.57–2.70 Å
O ×2 at 0.0207 0.3859 0.7286; neighbours 1 Si at 1.60 Å, 1 Ti at 1.93 Å, 2 Ba at 2.91–3.06 Å
O ×2 at 0.0243 0.0082 0.7346; neighbours 1 Si at 1.61 Å, 1 Ti at 1.92 Å, 2 Ba at 3.06 Å
O ×2 at 0.6220 0.2594 0.4553; neighbours 3 Mn at 1.97–2.04 Å
O ×2 at 0.2446 0.4722 0.0623; neighbours 1 P at 1.53 Å, 4 Ba at 2.59–3.40 Å
O ×2 at 0.2010 0.0269 0.4244; neighbours 1 Si at 1.66 Å, 3 Mn at 1.98–2.33 Å
O ×2 at 0.2778 0.2167 0.5843; neighbours 1 Ti at 1.74 Å, 3 Mn at 2.08–2.51 Å
O ×2 at 0.2174 0.2980 0.2828; neighbours 2 Si at 1.61 Å, 2 Ba at 3.18–3.24 Å
O ×2 at 0.1983 0.5000 0.4290; neighbours 1 Si at 1.65 Å, 3 Mn at 1.96–2.34 Å
Volume 273.4 Å³ per formula unit, formation energy -6087 kJ/mol